Mixtures of solids and their lowest-energy products at 0 K (calculated)

TiSe2 + Rh2Se3: no products of lower energy found
3 NiI2 + 4 Sn -> 3 SnI2 + Ni3Sn   -61 ± 6 kcal/mol
Lu2Te3 + SrTe: no products of lower energy found
MoF6 + SiF4: no products of lower energy found

* * *

TiSe2 + SnSe2: no products of lower energy found
Li2Se + La2Se3: no products of lower energy found
CuCl2 + Ba ⟶ Cu + BaCl2   -6.70 ± 0.08 eV

* * *

Average Na voltages between lowest structures, 0 K (±0.14 V)

| composition without Na | step | Na per unit of it | voltage against Na metal (V) |
| --- | --- | --- | --- |
| TiSe4 | NaTiSe4 to Na4TiSe4 | 1 to 4 | 1.95 |
| Ti3Se4 | Ti3Se4 to NaTi6Se8 | 0 to 0.5 | 1.37 |